# Crystal structures (calculated, machine-learned potential, ±5 kJ/mol per atom)

### Cu3Y2W6O24
Space group P2/c (No. 13), 70 atoms in the conventional cell
Cell: a = 9.714 Å, b = 5.817 Å, c = 17.286 Å, β = 120.90 °
Y ×4 at 0.3391 0.3260 0.5886; neighbours 8 O at 2.17–3.16 Å
Cu ×4 at 0.1696 0.6993 0.4205; neighbours 6 O at 1.90–2.37 Å
Cu ×2 at 0.5000 0.7537 0.7500; neighbours 4 O at 1.97–2.00 Å
W ×4 at 0.5902 0.8259 0.5863; neighbours 6 O at 1.79–2.14 Å
W ×4 at 0.2339 0.8292 0.2500; neighbours 6 O at 1.75–2.14 Å
W ×4 at 0.9214 0.8138 0.9152; neighbours 6 O at 1.72–2.24 Å
O ×4 at 0.1653 0.6454 0.5296; neighbours 1 W at 1.85 Å, 1 Cu at 1.93 Å, 1 Y at 2.36 Å
O ×4 at 0.8287 0.6661 0.1882; neighbours 1 W at 1.75 Å, 1 Cu at 1.90 Å
O ×4 at 0.5004 0.6551 0.8610; neighbours 1 W at 1.85 Å, 1 Cu at 2.00 Å, 1 Y at 2.34 Å
O ×4 at 0.6265 0.0851 0.5173; neighbours 2 W at 2.01–2.06 Å, 1 Cu at 2.11 Å, 1 Y at 3.13 Å
O ×4 at 0.2876 0.0991 0.1852; neighbours 2 W at 1.94–2.14 Å, 1 Cu at 1.97 Å, 1 Y at 3.16 Å
O ×4 at 0.9626 0.0901 0.8542; neighbours 2 W at 1.89–2.07 Å, 1 Cu at 2.12 Å
O ×4 at 0.9891 0.4002 0.3741; neighbours 1 W at 1.72 Å, 1 Cu at 2.30 Å
O ×4 at 0.6455 0.3906 0.0340; neighbours 1 W at 1.79 Å, 1 Y at 2.23 Å, 1 Cu at 2.37 Å
O ×4 at 0.3107 0.3801 0.7059; neighbours 1 W at 1.79 Å, 1 Y at 2.20 Å
O ×4 at 0.1203 0.1123 0.5172; neighbours 2 W at 1.88–2.24 Å, 1 Y at 2.21 Å
O ×4 at 0.7851 0.1160 0.1832; neighbours 2 W at 1.80–2.09 Å
O ×4 at 0.4506 0.1070 0.8484; neighbours 2 W at 1.95–2.14 Å, 1 Y at 2.17 Å
Volume 419.1 Å³ per formula unit, formation energy -7588 kJ/mol

### ScMnSi
Space group P-62m (No. 189), 9 atoms in the conventional cell
Cell: a = 6.535 Å, c = 3.824 Å
Sc ×3 at 0.4171 0.4171 0.5000; neighbours 5 Si at 2.73 Å, 6 Mn at 2.98–3.04 Å, 6 Sc at 3.40–3.82 Å
Mn ×3 at 0.0000 0.2324 0.0000; neighbours 4 Si at 2.44–2.57 Å, 2 Mn at 2.63 Å, 6 Sc at 2.98–3.04 Å
Si ×1 at 0.0000 0.0000 0.5000; neighbours 6 Mn at 2.44 Å, 3 Sc at 2.73 Å
Si ×2 at 0.6667 0.3333 0.0000; neighbours 3 Mn at 2.57 Å, 6 Sc at 2.74 Å
Volume 47.2 Å³ per formula unit, formation energy -191 kJ/mol
Same arrangement of atoms: URhSn, LiErGe, ScMnGe, VFeAs

### ReSn3
Space group Fm-3m (No. 225), 16 atoms in the conventional cell
Cell: a = 6.950 Å
Re ×4 at 0.0000 0.5000 0.5000; neighbours 14 Sn at 3.01–3.48 Å
Sn ×8 at 0.7500 0.7500 0.2500; neighbours 4 Sn at 3.01 Å, 4 Re at 3.01 Å
Sn ×4 at 0.0000 0.5000 0.0000; neighbours 8 Sn at 3.01 Å, 6 Re at 3.48 Å
Volume 83.9 Å³ per formula unit, formation energy 281 kJ/mol
Same arrangement of atoms: TcAs3, KIn3, Mg3U, KCd3

### ZnVF5
Space group C2/c (No. 15), 28 atoms in the conventional cell
Cell: a = 8.482 Å, b = 6.106 Å, c = 7.450 Å, β = 116.58 °
V ×4 at 0.0000 0.0000 0.5000; neighbours 6 F at 1.89–2.00 Å
Zn ×4 at 0.0000 0.5296 0.7500; neighbours 5 F at 1.93–2.15 Å
F ×4 at 0.0000 0.1179 0.2500; neighbours 2 V at 2.00 Å, 1 Zn at 2.15 Å
F ×8 at 0.2466 0.9572 0.1375; neighbours 1 V at 1.89 Å, 1 Zn at 1.93 Å
F ×8 at 0.5270 0.1989 0.4562; neighbours 1 V at 1.90 Å, 1 Zn at 2.01 Å
Volume 86.3 Å³ per formula unit, formation energy -1971 kJ/mol